Polymorphs of CuH4P2O4 (computed, from a machine-learned potential, ±7 meV/atom)

A) Pbca, 114.2 Å³ per formula unit, relative energy 0 meV/atom; a = 5.273 Å, b = 6.166 Å, c = 14.057 Å
   Cu: 4 O at 1.94–1.97 Å
   P: 2 H at 1.39 Å, 2 O at 1.51 Å
   H: 1 P at 1.39 Å
   O: 1 P at 1.51 Å, 1 Cu at 1.94–1.97 Å

B) P-1, 124.4 Å³ per formula unit, relative energy 7 meV/atom; a = 5.444 Å, b = 6.531 Å, c = 7.053 Å, α = 90.0 °, β = 90.2 °, γ = 97.2 °
   Cu: 6 O at 1.94–2.39 Å
   P: 2 H at 1.40 Å, 2 O at 1.51 Å
   H: 1 P at 1.40 Å
   O: 1 P at 1.51 Å, 1 to 2 Cu at 1.94–2.39 Å

C) P2_1/c, 114.1 Å³ per formula unit, relative energy 0 meV/atom; a = 7.099 Å, b = 5.289 Å, c = 6.140 Å, β = 98.1 °
   Cu: 4 O at 1.94–1.97 Å
   P: 2 H at 1.40 Å, 2 O at 1.51 Å
   H: 1 P at 1.40 Å
   O: 1 P at 1.51 Å, 1 Cu at 1.94–1.97 Å

---

Polymorphs of CuH6N2S2O8 (±12 kJ/mol)

1) P1, 251.1 Å³ per formula unit, energy above the lowest 9.2 kJ/mol; a = 5.737 Å, b = 6.930 Å, c = 12.977 Å, α = 88.7 °, β = 89.9 °, γ = 76.9 °
   Cu: 1 N at 1.80 Å, 2 O at 1.96–2.01 Å
   H: 0 to 1 S at 1.34 Å
   S: 1 H at 1.34 Å, 3 O at 1.44–1.48 Å
   N: 1 O at 1.07–1.16 Å, 0 to 1 Cu at 1.80 Å
   O: 0 to 1 S at 1.44–1.48 Å, 0 to 1 Cu at 1.96–2.01 Å, 0 to 1 N at 1.07–1.16 Å
2) P2_1, 266.7 Å³ per formula unit, energy above the lowest 0.0 kJ/mol; a = 4.685 Å, b = 12.114 Å, c = 9.492 Å, β = 98.2 °
   Cu: 2 O at 1.86 Å
   H: 0 to 1 O at 0.99 Å
   S: 3 O at 1.48–1.62 Å
   N: 1 O at 1.08–1.15 Å
   O: 0 to 1 S at 1.48–1.62 Å, 0 to 1 Cu at 1.86 Å, 0 to 1 H at 0.99 Å, 0 to 1 N at 1.08–1.15 Å

---

Polymorphs of CuH8C2N4O6 (±3 kcal/mol)

a) C2/c, 222.2 Å³ per formula unit, relative energy 7.6 kcal/mol
   Cu: 3 O at 1.94–2.19 Å, 2 N at 1.98–2.01 Å
   H: 1 O at 0.97–0.99 Å
   C: 0 to 2 O at 1.23–1.28 Å, 1 C at 1.49 Å, 0 to 2 N at 1.32 Å
   N: 1 to 2 N at 1.32 Å, 0 to 1 C at 1.32 Å, 0 to 1 Cu at 1.98–2.01 Å
   O: 0 to 2 H at 0.97–0.99 Å, 0 to 1 C at 1.23–1.28 Å, 0 to 1 Cu at 1.94–2.19 Å
b) Cc, 195.7 Å³ per formula unit, relative energy 0.0 kcal/mol
   Cu: 3 to 4 O at 1.94–2.47 Å, 2 N at 1.99 Å
   H: 1 O at 0.97 Å
   C: 0 to 2 O at 1.24–1.28 Å, 1 C at 1.49 Å, 0 to 2 N at 1.33 Å
   N: 1 to 2 N at 1.32 Å, 0 to 1 C at 1.33 Å, 0 to 1 Cu at 1.99 Å
   O: 0 to 1 C at 1.24–1.28 Å, 0 to 1 Cu at 1.94–2.47 Å, 0 to 2 H at 0.97 Å

---

Polymorphs of CuH9C4NO6

A) Pna2_1, 222.4 Å³ per formula unit, energy above the lowest 39.4 kcal/mol; a = 10.475 Å, b = 5.942 Å, c = 14.293 Å
   Cu: 2 O at 1.83–1.86 Å
   H: 0 to 1 N at 1.02 Å, 0 to 1 O at 0.97–1.01 Å, 0 to 1 C at 1.09 Å
   C: 0 to 1 H at 1.09 Å, 2 O at 1.23–1.50 Å, 0 to 1 N at 1.35 Å
   N: 2 H at 1.02 Å, 1 C at 1.35 Å
   O: 1 to 2 C at 1.23–1.50 Å, 0 to 1 H at 0.97–1.01 Å, 0 to 1 Cu at 1.83–1.86 Å

B) P1, 223.7 Å³ per formula unit, energy above the lowest 0.0 kcal/mol; a = 5.511 Å, b = 8.162 Å, c = 19.967 Å, α = 86.9 °, β = 86.1 °, γ = 90.0 °
   Cu: 4 O at 1.93–1.95 Å
   H: 0 to 1 N at 1.01 Å, 0 to 1 C at 1.08 Å
   C: 0 to 1 H at 1.08 Å, 2 O at 1.25–1.50 Å, 0 to 1 N at 1.34 Å
   N: 2 H at 1.01 Å, 1 C at 1.34 Å
   O: 1 to 2 C at 1.25–1.50 Å, 0 to 1 Cu at 1.93–1.95 Å